Crystal structures (computed, from a machine-learned potential, ±5 kJ/mol per atom)

### K2Au2SnS4
Space group P-1 (No. 2), 18 atoms in the conventional cell
Cell: a = 7.237 Å, b = 8.138 Å, c = 9.071 Å, α = 72.25 °, β = 82.57 °, γ = 68.70 °
K ×2 at 0.7854 0.8153 0.4203; neighbours 7 S at 3.16–3.82 Å
K ×2 at 0.0293 0.2572 0.0793; neighbours 7 S at 3.17–3.55 Å
Sn ×2 at 0.6280 0.2743 0.8069; neighbours 4 S at 2.38–2.42 Å
Au ×2 at 0.5294 0.7172 0.8279; neighbours 2 S at 2.30 Å
Au ×2 at 0.2645 0.6681 0.5800; neighbours 2 S at 2.30 Å
S ×2 at 0.7229 0.5868 0.2172; neighbours 1 Au at 2.30 Å, 1 Sn at 2.38 Å, 3 K at 3.16–3.27 Å
S ×2 at 0.7632 0.0835 0.6334; neighbours 1 Au at 2.30 Å, 1 Sn at 2.42 Å, 4 K at 3.21–3.82 Å
S ×2 at 0.2857 0.9241 0.9359; neighbours 1 Au at 2.30 Å, 1 Sn at 2.41 Å, 3 K at 3.17–3.27 Å
S ×2 at 0.2103 0.5008 0.2566; neighbours 1 Au at 2.30 Å, 1 Sn at 2.41 Å, 4 K at 3.25–3.69 Å
Volume 237.0 Å³ per formula unit, formation energy -644 kJ/mol

---

### KAuSnS3
Space group P4cc (No. 103), 48 atoms in the conventional cell
Cell: a = 7.910 Å, c = 19.251 Å
K ×2 at 0.5000 0.5000 0.4026; neighbours 8 S at 3.16–3.48 Å
K ×2 at 0.5000 0.5000 0.5935; neighbours 8 S at 3.13–3.42 Å
K ×2 at 0.0000 0.0000 0.2364; neighbours 8 S at 3.31–3.54 Å
K ×2 at 0.0000 0.0000 0.4439; neighbours 8 S at 3.23–3.40 Å
Sn ×4 at 0.5000 0.0000 0.0895; neighbours 4 S at 2.38–2.46 Å
Sn ×4 at 0.5000 0.0000 0.9130; neighbours 4 S at 2.38–2.45 Å
Au ×8 at 0.5051 0.1890 0.2510; neighbours 2 S at 2.33 Å
S ×8 at 0.6526 0.1637 0.0010; neighbours 2 Sn at 2.45 Å, 3 K at 3.23–3.48 Å
S ×8 at 0.6771 0.8195 0.1562; neighbours 1 Au at 2.33 Å, 1 Sn at 2.38 Å, 2 K at 3.13–3.31 Å
S ×8 at 0.3145 0.1735 0.8465; neighbours 1 Au at 2.33 Å, 1 Sn at 2.38 Å, 3 K at 3.16–3.54 Å
Volume 150.5 Å³ per formula unit, formation energy -402 kJ/mol

---

### K2AuSb
Space group Cmcm (No. 63), 16 atoms in the conventional cell
Cell: a = 10.369 Å, b = 7.808 Å, c = 6.430 Å
K ×8 at 0.1707 0.6653 0.2500; neighbours 4 Sb at 3.51–3.71 Å, 7 K at 3.54–4.24 Å, 4 Au at 3.54–3.99 Å
Sb ×4 at 0.0000 0.7314 0.7500; neighbours 2 Au at 2.64 Å, 8 K at 3.51–3.71 Å
Au ×4 at 0.0000 0.0000 0.5000; neighbours 2 Sb at 2.64 Å, 2 Au at 3.21 Å, 8 K at 3.54–3.99 Å
Volume 130.1 Å³ per formula unit, formation energy -197 kJ/mol

---

### KAuSe2
Space group P4/mbm (No. 127), 8 atoms in the conventional cell
Cell: a = 7.638 Å, c = 3.642 Å
K ×2 at 0.0000 0.0000 0.0000; neighbours 8 Se at 3.42 Å
Au ×2 at 0.5000 0.0000 0.0000; neighbours 4 Se at 2.47 Å
Se ×4 at 0.8455 0.6545 0.5000; neighbours 2 Au at 2.47 Å, 4 K at 3.42 Å
Volume 106.3 Å³ per formula unit, formation energy -241 kJ/mol

---

### K3AuSe13
Space group P2/c (No. 13), 34 atoms in the conventional cell
Cell: a = 14.684 Å, b = 4.870 Å, c = 13.542 Å, β = 93.27 °
K ×4 at 0.7801 0.8060 0.1641; neighbours 11 Se at 3.23–4.13 Å
K ×2 at 0.5000 0.8337 0.2500; neighbours 10 Se at 3.23–3.56 Å
Au ×2 at 0.0000 0.0000 0.5000; neighbours 4 Se at 2.46–2.48 Å
Se ×4 at 0.8799 0.6828 0.5489; neighbours 1 Se at 2.35 Å, 1 Au at 2.46 Å, 2 K at 3.24–3.32 Å
Se ×4 at 0.2331 0.3754 0.5796; neighbours 2 Se at 2.35–2.37 Å, 2 K at 3.60–3.90 Å
Se ×4 at 0.3520 0.0789 0.5352; neighbours 2 Se at 2.35–2.37 Å, 2 K at 3.49–3.56 Å
Se ×4 at 0.4322 0.3280 0.4192; neighbours 2 Se at 2.35 Å, 4 K at 3.51–4.13 Å
Se ×4 at 0.3486 0.3117 0.2661; neighbours 1 Se at 2.35 Å, 4 K at 3.23–3.39 Å
Se ×4 at 0.0879 0.8950 0.6573; neighbours 1 Se at 2.35 Å, 1 Au at 2.48 Å, 1 K at 3.35 Å
Se ×2 at 0.0000 0.4018 0.2500; neighbours 2 Se at 2.35 Å, 2 K at 3.90 Å
Volume 483.5 Å³ per formula unit, formation energy -717 kJ/mol

---

### KAuSe
Space group Cmcm (No. 63), 12 atoms in the conventional cell
Cell: a = 6.414 Å, b = 8.103 Å, c = 6.587 Å
K ×4 at 0.5000 0.1357 0.7500; neighbours 5 Se at 3.28–3.50 Å
Au ×4 at 0.0000 0.0000 0.0000; neighbours 2 Se at 2.42 Å
Se ×4 at 0.5000 0.7193 0.7500; neighbours 2 Au at 2.42 Å, 5 K at 3.28–3.50 Å
Volume 85.6 Å³ per formula unit, formation energy -216 kJ/mol

---

### K3AuSe2
Space group R-3c (No. 167), 36 atoms in the conventional cell
Cell: a = 8.835 Å, c = 17.997 Å
K ×18 at 0.7102 0.0000 0.2500; neighbours 4 Se at 3.29 Å
Au ×6 at 0.3333 0.6667 0.1667; neighbours 2 Se at 2.42 Å
Se ×12 at 0.3333 0.6667 0.3010; neighbours 1 Au at 2.42 Å, 6 K at 3.29 Å
Volume 202.8 Å³ per formula unit, formation energy -616 kJ/mol

---

### KAu4Sn2
Space group I4/mcm (No. 140), 28 atoms in the conventional cell
Cell: a = 8.767 Å, c = 8.183 Å
K ×4 at 0.0000 0.0000 0.7500; neighbours 8 Au at 3.41 Å, 8 Sn at 3.93 Å, 2 K at 4.09 Å
Sn ×8 at 0.8543 0.3543 0.0000; neighbours 8 Au at 2.73–2.93 Å, 4 K at 3.93 Å
Au ×16 at 0.6496 0.1496 0.1664; neighbours 4 Au at 2.72–2.96 Å, 4 Sn at 2.73–2.93 Å, 2 K at 3.41 Å
Volume 157.2 Å³ per formula unit, formation energy -122 kJ/mol